Crystal structures (computed, from a machine-learned potential, ±0.05 eV per atom)

YSnW2O8
Space group Pc (No. 7), 24 atoms in the conventional cell
Cell: a = 5.367 Å, b = 5.544 Å, c = 10.974 Å, β = 111.64 °
Y ×2 at 0.0002 0.7377 0.7486
Sn ×2 at 0.5197 0.2987 0.7494
W ×2 at 0.2489 0.1765 0.9980
W ×2 at 0.7540 0.1779 0.5006
O ×2 at 0.7547 0.3995 0.6292
O ×2 at 0.2473 0.4026 0.8825
O ×2 at 0.0930 0.9487 0.1114
O ×2 at 0.8995 0.9368 0.3832
O ×2 at 0.2394 0.6148 0.6265
O ×2 at 0.7534 0.6111 0.8694
O ×2 at 0.6218 0.8993 0.5971
O ×2 at 0.3680 0.0981 0.4039
Volume 151.8 Å³ per formula unit, formation energy −29.05 eV per formula unit

NaLi2Sn
Space group Fm-3m (No. 225), 16 atoms in the conventional cell
Cell: a = 6.860 Å
Na ×4 at 0.0000 0.0000 0.0000
Li ×8 at 0.2500 0.7500 0.2500
Sn ×4 at 0.5000 0.0000 0.0000
Volume 80.7 Å³ per formula unit, formation energy −1.27 eV per formula unit

K3ErF6
Space group I4/mmm (No. 139), 20 atoms in the conventional cell
Cell: a = 6.927 Å, c = 9.106 Å
K ×4 at 0.0000 0.5000 0.2500
K ×2 at 0.5000 0.5000 0.0000
Er ×2 at 0.0000 0.0000 0.0000
F ×8 at 0.8088 0.5000 0.5000
F ×4 at 0.5000 0.5000 0.7378
Volume 218.5 Å³ per formula unit, formation energy −34.41 eV per formula unit

C4As2S2O
Space group C2/c (No. 15), 72 atoms in the conventional cell
Cell: a = 22.866 Å, b = 5.682 Å, c = 10.703 Å, β = 99.92 °
As ×8 at 0.1143 0.0204 0.6020
As ×8 at 0.2045 0.1235 0.4022
C ×8 at 0.0330 0.4519 0.6301
C ×8 at 0.0630 0.2774 0.6197
C ×8 at 0.2317 0.7991 0.4514
C ×8 at 0.1588 0.9266 0.2700
S ×8 at 0.0085 0.3121 0.3485
S ×8 at 0.1957 0.6664 0.3106
O ×8 at 0.1576 0.2047 0.5117
Volume 171.2 Å³ per formula unit, formation energy 5.07 eV per formula unit

SrCu3VSe4
Space group P-43m (No. 215), 9 atoms in the conventional cell
Cell: a = 6.035 Å
Sr ×1 at 0.0000 0.0000 0.0000
V ×1 at 0.5000 0.5000 0.5000
Cu ×3 at 0.5000 0.0000 0.5000
Se ×4 at 0.7263 0.7263 0.7263
Volume 219.8 Å³ per formula unit, formation energy −6.45 eV per formula unit

Ba2Ni3YO7
Space group Pmmm (No. 47), 13 atoms in the conventional cell
Cell: a = 3.834 Å, b = 3.893 Å, c = 11.269 Å
Ba ×2 at 0.5000 0.0000 0.3196
Y ×1 at 0.5000 0.0000 0.0000
Ni ×2 at 0.0000 0.5000 0.1581
Ni ×1 at 0.0000 0.5000 0.5000
O ×1 at 0.0000 0.0000 0.5000
O ×2 at 0.5000 0.5000 0.1247
O ×2 at 0.0000 0.0000 0.1251
O ×2 at 0.0000 0.5000 0.3362
Volume 168.2 Å³ per formula unit, formation energy −29.12 eV per formula unit

Sm2AsSe
Space group R-3m (No. 166), 12 atoms in the conventional cell
Cell: a = 4.165 Å, c = 20.438 Å
Sm ×6 at 0.0000 0.0000 0.2529
As ×3 at 0.6667 0.3333 0.3333
Se ×3 at 0.3333 0.6667 0.1667
Volume 102.3 Å³ per formula unit, formation energy −7.98 eV per formula unit

TbInO3
Space group Pnma (No. 62), 20 atoms in the conventional cell
Cell: a = 5.818 Å, b = 8.048 Å, c = 5.491 Å
Tb ×4 at 0.9344 0.2500 0.0223
In ×4 at 0.5000 0.5000 0.0000
O ×4 at 0.4351 0.7500 0.1383
O ×8 at 0.1919 0.0718 0.1875
Volume 64.3 Å³ per formula unit, formation energy −14.39 eV per formula unit